# Relaxed crystal structures (computed, ±3 kJ/mol per atom)

### Pb8Re8O27
Space group P-4m2 (No. 115), 43 atoms in the conventional cell
Cell: a = 7.335 Å, c = 10.478 Å
Re ×4; neighbours 6 O at 1.89–2.01 Å
Re ×4; neighbours 6 O at 1.89–2.02 Å
Pb ×4; neighbours 8 O at 2.29–2.92 Å
Pb ×4; neighbours 7 O at 2.13–2.87 Å
O ×2; neighbours 2 Re at 2.00 Å, 2 Pb at 2.54 Å
O ×2; neighbours 2 Re at 2.02 Å, 2 Pb at 2.48 Å
O ×4; neighbours 2 Re at 1.93 Å, 2 Pb at 2.76 Å
O ×4; neighbours 2 Re at 1.94 Å, 2 Pb at 2.73 Å
O ×2; neighbours 2 Re at 1.89 Å, 2 Pb at 2.87 Å
O ×2; neighbours 2 Re at 1.89 Å, 2 Pb at 2.92 Å
O ×8; neighbours 2 Re at 2.01 Å, 2 Pb at 2.55 Å
O ×1; neighbours 4 Pb at 2.29 Å
O ×2; neighbours 4 Pb at 2.13–2.51 Å
Volume 563.7 Å³ per formula unit, formation energy -5864 kJ/mol

### Pb2TcReO6
Space group Fm-3m (No. 225), 40 atoms in the conventional cell
Cell: a = 7.928 Å
Re ×4; neighbours 6 O at 1.96 Å
Tc ×4; neighbours 6 O at 2.00 Å
Pb ×8; neighbours 12 O at 2.80 Å
O ×24; neighbours 1 Re at 1.96 Å, 1 Tc at 2.00 Å, 4 Pb at 2.80 Å
Volume 124.6 Å³ per formula unit, formation energy -1233 kJ/mol

# Relaxed crystal structures (±0.7 kcal/mol per atom)

Pb3Rh7O15
Space group P6_3/mcm (No. 193), 100 atoms in the conventional cell
Cell: a = 10.314 Å, c = 13.120 Å
Rh ×8 at 0.3333 0.6667 0.1500; neighbours 6 O at 2.01–2.05 Å, 1 Rh at 2.62 Å
Rh ×12 at 0.6634 0.8317 0.0000; neighbours 6 O at 1.99–2.01 Å
Rh ×2 at 0.0000 0.0000 0.5000; neighbours 6 O at 2.02 Å
Rh ×6 at 0.5000 0.0000 0.5000; neighbours 6 O at 1.99 Å
Pb ×6 at 0.0000 0.2595 0.7500; neighbours 4 O at 2.36 Å
Pb ×6 at 0.6035 0.0000 0.7500; neighbours 6 O at 2.37–2.61 Å
O ×12 at 0.3338 0.3338 0.4209; neighbours 3 Rh at 2.00 Å, 1 Pb at 2.37 Å
O ×24 at 0.6656 0.1581 0.5828; neighbours 3 Rh at 1.99–2.01 Å, 1 Pb at 2.61 Å
O ×12 at 0.3431 0.5188 0.2500; neighbours 2 Rh at 2.05 Å, 2 Pb at 2.36 Å
O ×12 at 0.8307 0.8307 0.0779; neighbours 3 Rh at 2.01 Å
Volume 302.1 Å³ per formula unit, formation energy -552 kcal/mol

Pb4RhSb3O13
Space group R3m (No. 160), 63 atoms in the conventional cell
Cell: a = 7.413 Å, c = 17.891 Å
Sb ×9 at 0.3343 0.1671 0.6667; neighbours 6 O at 1.94–2.00 Å
Rh ×3 at 0.6667 0.3333 0.8328; neighbours 6 O at 2.03–2.07 Å
Pb ×3 at 0.6667 0.3333 0.3310; neighbours 7 O at 2.25–2.63 Å
Pb ×9 at 0.3389 0.1695 0.1681; neighbours 7 O at 2.32–2.64 Å
O ×9 at 0.9419 0.4710 0.8927; neighbours 1 Sb at 1.96 Å, 1 Rh at 2.07 Å, 2 Pb at 2.58 Å
O ×9 at 0.4034 0.2017 0.0222; neighbours 2 Sb at 2.00 Å, 2 Pb at 2.63–2.64 Å
O ×9 at 0.3972 0.1986 0.7730; neighbours 1 Sb at 1.94 Å, 1 Rh at 2.03 Å, 2 Pb at 2.60 Å
O ×9 at 0.9274 0.4637 0.6454; neighbours 2 Sb at 1.98 Å, 2 Pb at 2.62 Å
O ×3 at 0.6667 0.3333 0.4567; neighbours 4 Pb at 2.25–2.32 Å
Volume 283.8 Å³ per formula unit, formation energy -694 kcal/mol
Same arrangement of atoms: Pb4InSb3O13, Pb4GaSb3O13, Pb4Zr3TeO13, Pb4ScSb3O13